Crystal structure (calculated, machine-learned potential, ±0.05 eV/atom)

CaMg6Co
Space group Amm2 (No. 38), 16 atoms in the conventional cell
Cell: a = 4.884 Å, b = 6.254 Å, c = 11.920 Å
Ca ×2 at 0.5000 0.5000 0.3061; neighbours 10 Mg at 3.12–3.62 Å, 2 Co at 3.19 Å
Mg ×4 at 0.5000 0.7432 0.0779; neighbours 7 Mg at 2.95–3.21 Å, 2 Co at 2.95 Å, 2 Ca at 3.12–3.62 Å
Mg ×2 at 0.5000 0.0000 0.3439; neighbours 8 Mg at 3.09–3.18 Å, 2 Ca at 3.16 Å
Mg ×4 at 0.0000 0.2441 0.4389; neighbours 1 Co at 2.78 Å, 8 Mg at 2.95–3.41 Å, 2 Ca at 3.32 Å
Mg ×2 at 0.0000 0.0000 0.1829; neighbours 10 Mg at 3.11–3.41 Å, 2 Co at 3.18 Å
Co ×2 at 0.0000 0.5000 0.1337; neighbours 8 Mg at 2.78–3.18 Å, 2 Ca at 3.19 Å
Volume 182.1 Å³ per formula unit, formation energy 0.153 eV/atom